Crystal structures (calculated, ±0.05 eV per atom)

Sr2CoBiO6
Space group Fm-3m (No. 225), 40 atoms in the conventional cell
Cell: a = 8.039 Å
Sr ×8 at 0.2500 0.2500 0.7500; neighbours 12 O at 2.84 Å
Co ×4 at 0.0000 0.0000 0.0000; neighbours 6 O at 1.97 Å
Bi ×4 at 0.0000 0.0000 0.5000; neighbours 6 O at 2.05 Å
O ×24 at 0.2545 0.0000 0.5000; neighbours 1 Co at 1.97 Å, 1 Bi at 2.05 Å, 4 Sr at 2.84 Å
Volume 129.9 Å³ per formula unit, formation energy -19.29 eV per formula unit

Al2SiGe2S5O24
Space group P1 (No. 1), 102 atoms in the conventional cell
Cell: a = 8.064 Å, b = 8.068 Å, c = 20.963 Å, α = 89.66 °, β = 89.89 °, γ = 60.30 °
Al: neighbours 6 O at 1.72–1.96 Å
Si: neighbours 4 O at 1.57–1.64 Å
Ge: neighbours 6 O at 1.71–2.01 Å
S: neighbours 4 O at 1.43–1.49 Å
O: neighbours 0 to 1 S at 1.43–1.49 Å, 0 to 1 Al at 1.72–1.96 Å, 0 to 1 Ge at 1.71–2.01 Å, 0 to 1 Si at 1.57–1.64 Å
Volume 394.9 Å³ per formula unit, formation energy -66.99 eV per formula unit

KMgNbO3
Space group Imm2 (No. 44), 12 atoms in the conventional cell
Cell: a = 3.167 Å, b = 4.185 Å, c = 11.335 Å
K ×2 at 0.0000 0.0000 0.1512; neighbours 8 O at 2.60–2.91 Å
Mg ×2 at 0.0000 0.0000 0.8241; neighbours 5 O at 2.03–2.10 Å
Nb ×2 at 0.5000 0.5000 0.9750; neighbours 5 O at 1.88–2.26 Å
O ×2 at 0.5000 0.5000 0.1413; neighbours 1 Nb at 1.88 Å, 1 Mg at 2.07 Å, 4 K at 2.63 Å
O ×2 at 0.0000 0.5000 0.8331; neighbours 2 Mg at 2.10 Å, 2 Nb at 2.26 Å, 2 K at 2.60 Å
O ×2 at 0.5000 0.0000 0.9359; neighbours 2 Mg at 2.03 Å, 2 Nb at 2.14 Å, 2 K at 2.91 Å
Volume 75.1 Å³ per formula unit, formation energy -13.69 eV per formula unit

Ca2ZnHg
Space group Fm-3m (No. 225), 16 atoms in the conventional cell
Cell: a = 7.411 Å
Ca ×8 at 0.7500 0.2500 0.2500; neighbours 4 Zn at 3.21 Å, 4 Hg at 3.21 Å, 6 Ca at 3.71 Å
Zn ×4 at 0.0000 0.0000 0.0000; neighbours 8 Ca at 3.21 Å
Hg ×4 at 0.5000 0.0000 0.0000; neighbours 8 Ca at 3.21 Å
Volume 101.8 Å³ per formula unit, formation energy -1.53 eV per formula unit

Crystal structure (±0.7 kcal/mol per atom)

Li2NiAlO4
Space group P2_1/c (No. 14), 32 atoms in the conventional cell
Cell: a = 5.012 Å, b = 10.616 Å, c = 8.047 Å, β = 128.44 °
Li ×4; neighbours 4 O at 1.93–2.00 Å
Li ×4; neighbours 4 O at 1.94–2.09 Å
Al ×4; neighbours 4 O at 1.76 Å
Ni ×4; neighbours 4 O at 1.84–1.86 Å
O ×4; neighbours 1 Al at 1.76 Å, 1 Ni at 1.86 Å, 2 Li at 1.93–1.95 Å
O ×4; neighbours 1 Al at 1.77 Å, 1 Ni at 1.84 Å, 2 Li at 1.94–2.00 Å
O ×4; neighbours 1 Al at 1.76 Å, 1 Ni at 1.85 Å, 2 Li at 1.94–2.09 Å
O ×4; neighbours 1 Al at 1.77 Å, 1 Ni at 1.85 Å, 2 Li at 1.94 Å
Volume 83.8 Å³ per formula unit, formation energy -403 kcal/mol